# Crystal structures (computed, machine-learned potential, ±1.5 kcal/mol per atom)

### Cs3InP2
Space group P-1 (No. 2), 48 atoms in the conventional cell
Cell: a = 9.538 Å, b = 12.737 Å, c = 15.656 Å, α = 81.12 °, β = 81.92 °, γ = 70.94 °
Cs ×2 at 0.9583 0.5168 0.7988; neighbours 6 P at 3.45–3.94 Å, 3 In at 3.56–3.86 Å, 8 Cs at 3.58–5.92 Å
Cs ×2 at 0.5831 0.0172 0.1907; neighbours 6 P at 3.52–4.00 Å, 3 In at 3.63–3.99 Å, 11 Cs at 3.82–6.09 Å
Cs ×2 at 0.6002 0.6671 0.1826; neighbours 4 P at 3.43–3.84 Å, 10 Cs at 3.74–6.03 Å, 2 In at 3.94–4.02 Å
Cs ×2 at 0.8508 0.7651 0.3266; neighbours 4 P at 3.49–3.92 Å, 3 In at 3.78–4.80 Å, 10 Cs at 3.93–6.01 Å
Cs ×2 at 0.4631 0.3504 0.0895; neighbours 5 P at 3.44–4.22 Å, 10 Cs at 4.00–5.09 Å, 2 In at 4.01–4.12 Å
Cs ×2 at 0.2131 0.9551 0.2454; neighbours 4 P at 3.42–3.67 Å, 13 Cs at 3.78–6.01 Å, 1 In at 4.04 Å
Cs ×2 at 0.7689 0.3164 0.8840; neighbours 4 P at 3.35–3.69 Å, 12 Cs at 3.58–6.09 Å, 1 In at 3.97 Å
Cs ×2 at 0.8853 0.1672 0.5173; neighbours 4 P at 3.51–3.81 Å, 3 In at 3.83–4.49 Å, 9 Cs at 3.89–5.82 Å
Cs ×2 at 0.7384 0.7765 0.6428; neighbours 4 P at 3.51–3.92 Å, 3 In at 3.74–4.12 Å, 10 Cs at 3.96–5.60 Å
Cs ×2 at 0.5216 0.6333 0.4560; neighbours 4 P at 3.46–3.86 Å, 11 Cs at 3.59–6.03 Å, 3 In at 3.75–4.61 Å
Cs ×2 at 0.7521 0.3321 0.2661; neighbours 5 P at 3.54–4.28 Å, 13 Cs at 3.80–5.99 Å, 2 In at 4.73–4.77 Å
Cs ×2 at 0.9285 0.0998 0.0851; neighbours 5 P at 3.61–4.09 Å, 11 Cs at 3.77–5.92 Å, 3 In at 3.88–4.67 Å
In ×2 at 0.0806 0.3541 0.0092; neighbours 4 P at 2.61–2.68 Å, 2 In at 3.30–3.51 Å, 7 Cs at 3.56–4.77 Å
In ×2 at 0.3326 0.1043 0.0127; neighbours 4 P at 2.62–2.64 Å, 2 In at 3.30–3.44 Å, 7 Cs at 3.63–4.67 Å
In ×2 at 0.6396 0.0247 0.4374; neighbours 3 P at 2.42–2.57 Å, 1 In at 3.25 Å, 8 Cs at 3.80–4.73 Å
In ×2 at 0.1384 0.5108 0.4263; neighbours 3 P at 2.44–2.60 Å, 1 In at 3.31 Å, 7 Cs at 3.74–4.80 Å
P ×2 at 0.6043 0.1133 0.9617; neighbours 2 In at 2.62–2.64 Å, 7 Cs at 3.43–4.00 Å
P ×2 at 0.5356 0.0816 0.5877; neighbours 2 In at 2.54–2.57 Å, 6 Cs at 3.46–3.81 Å
P ×2 at 0.1363 0.2050 0.8997; neighbours 2 In at 2.63 Å, 7 Cs at 3.35–4.09 Å
P ×2 at 0.8039 0.4775 0.0399; neighbours 2 In at 2.61–2.68 Å, 7 Cs at 3.44–4.02 Å
P ×2 at 0.1956 0.2158 0.1434; neighbours 2 In at 2.62–2.64 Å, 7 Cs at 3.42–4.28 Å
P ×2 at 0.9063 0.4508 0.4166; neighbours 2 In at 2.53–2.60 Å, 6 Cs at 3.45–3.92 Å
P ×2 at 0.8527 0.0429 0.3393; neighbours 1 In at 2.42 Å, 7 Cs at 3.44–3.94 Å
P ×2 at 0.3510 0.5078 0.3192; neighbours 1 In at 2.44 Å, 8 Cs at 3.68–4.22 Å
Volume 221.0 Å³ per formula unit, formation energy -67 kcal/mol

### Ba2CuHo2PtO8
Space group Pnma (No. 62), 56 atoms in the conventional cell
Cell: a = 13.129 Å, b = 5.654 Å, c = 10.276 Å
Ba ×4 at 0.4230 0.2500 0.9094; neighbours 12 O at 2.80–3.34 Å
Ba ×4 at 0.2065 0.2500 0.1866; neighbours 11 O at 2.61–3.17 Å
Ho ×4 at 0.4172 0.2500 0.5149; neighbours 7 O at 2.25–2.37 Å
Ho ×4 at 0.1419 0.2500 0.8123; neighbours 7 O at 2.22–2.41 Å
Cu ×4 at 0.4603 0.2500 0.2325; neighbours 5 O at 1.97–2.11 Å
Pt ×4 at 0.1940 0.2500 0.5332; neighbours 6 O at 2.01–2.06 Å
O ×4 at 0.2961 0.2500 0.6856; neighbours 1 Pt at 2.06 Å, 2 Ho at 2.37–2.41 Å, 3 Ba at 2.83 Å
O ×8 at 0.2174 0.5096 0.9432; neighbours 1 Pt at 2.01 Å, 2 Ho at 2.22–2.35 Å, 3 Ba at 2.90–3.13 Å
O ×8 at 0.1138 0.0070 0.6371; neighbours 1 Cu at 2.01 Å, 1 Pt at 2.03 Å, 1 Ho at 2.29 Å, 3 Ba at 2.80–2.90 Å
O ×8 at 0.0073 0.5067 0.8633; neighbours 1 Cu at 1.97 Å, 3 Ho at 2.25–2.35 Å, 2 Ba at 3.17–3.34 Å
O ×4 at 0.5888 0.2500 0.1085; neighbours 1 Pt at 2.01 Å, 1 Cu at 2.11 Å, 4 Ba at 2.61–2.99 Å
Volume 190.7 Å³ per formula unit, formation energy -845 kcal/mol

### Pm3Th
Space group I4/mmm (No. 139), 8 atoms in the conventional cell
Cell: a = 5.041 Å, c = 10.086 Å
Pm ×4 at 0.0000 0.5000 0.2500; neighbours 8 Pm at 3.56 Å, 4 Th at 3.57 Å
Pm ×2 at 0.0000 0.0000 0.5000; neighbours 6 Th at 3.56–5.04 Å, 8 Pm at 3.57 Å
Th ×2 at 0.5000 0.5000 0.5000; neighbours 14 Pm at 3.56–5.04 Å, 4 Th at 5.04 Å
Volume 128.1 Å³ per formula unit, formation energy 2 kcal/mol

### SrAs
Space group P-62m (No. 189), 12 atoms in the conventional cell
Cell: a = 8.242 Å, c = 6.171 Å
Sr ×3 at 0.0000 0.6464 0.5000; neighbours 6 As at 3.17–3.22 Å, 10 Sr at 4.14–4.62 Å
Sr ×3 at 0.0000 0.3121 0.0000; neighbours 6 As at 3.12–3.16 Å, 8 Sr at 4.14–4.46 Å
As ×4 at 0.6667 0.3333 0.2086; neighbours 1 As at 2.57 Å, 6 Sr at 3.12–3.22 Å
As ×2 at 0.0000 0.0000 0.7034; neighbours 1 As at 2.51 Å, 6 Sr at 3.16–3.17 Å
Volume 60.5 Å³ per formula unit, formation energy -58 kcal/mol
Same arrangement of atoms: CaP